Crystal structures of Cs2V4O9 (computed, from a machine-learned potential, ±7 meV/atom)

1) P4_2/m, 244.4 Å³ per formula unit, relative energy 0 meV/atom; a = 5.718 Å, c = 14.947 Å
   Cs (0.727, 0.746, 0.500): 10 O at 3.16–3.32 Å
   V (0.290, 0.143, 0.798): 5 O at 1.63–1.99 Å
   O (0.768, 0.782, 0.901): 1 V at 1.63 Å, 4 Cs at 3.16–3.30 Å
   O (0.186, 0.378, 0.285): 3 V at 1.93–1.96 Å, 1 Cs at 3.32 Å
   O (0.000, 0.000, 0.750): 4 V at 1.99 Å

2) I-42d, 244.4 Å³ per formula unit, relative energy 0 meV/atom; a = 5.719 Å, c = 29.888 Å
   Cs (0.774, 0.250, 0.625): 10 O at 3.14–3.33 Å
   V (0.290, 0.643, 0.274): 5 O at 1.63–1.99 Å
   O (0.500, 0.500, 0.500): 4 V at 1.99 Å
   O (0.732, 0.282, 0.424): 1 V at 1.63 Å, 4 Cs at 3.14–3.32 Å
   O (0.686, 0.122, 0.518): 3 V at 1.93–1.96 Å, 1 Cs at 3.33 Å

* * *

Relaxed crystal structure (±0.05 eV per atom)

### CsMg6V
Space group P4/mmm (No. 123), 8 atoms in the conventional cell
Cell: a = 8.002 Å, c = 3.346 Å
Cs ×1; neighbours 2 Cs at 3.35 Å, 12 Mg at 3.76–4.00 Å
Mg ×2; neighbours 10 Mg at 3.33–3.35 Å, 2 Cs at 4.00 Å
Mg ×4; neighbours 2 V at 2.84 Å, 8 Mg at 3.25–3.35 Å, 2 Cs at 3.76 Å
V ×1; neighbours 8 Mg at 2.84 Å, 2 V at 3.35 Å
Volume 214.2 Å³ per formula unit, formation energy 2.62 eV per formula unit
Same arrangement of atoms: RbMg6Ti, CsMg6Cr

* * *

Crystal structures of CsVSO6 (±6 kJ/mol)

a) Pbca, 141.0 Å³ per formula unit, relative energy 1.8 kJ/mol; a = 6.600 Å, b = 9.832 Å, c = 17.386 Å
   Cs: 14 O at 3.01–3.86 Å
   V: 5 O at 1.59–1.97 Å
   S: 4 O at 1.44–1.52 Å
   O: 0 to 1 S at 1.44–1.52 Å, 0 to 2 V at 1.59–1.97 Å, 2 to 3 Cs at 3.01–3.86 Å

b) P2_1/c, 143.5 Å³ per formula unit, relative energy 0.0 kJ/mol; a = 8.680 Å, b = 14.329 Å, c = 9.343 Å, β = 98.8 °
   Cs: 12 O at 2.98–3.99 Å
   V: 6 O at 1.59–2.34 Å
   S: 4 O at 1.44–1.52 Å
   O: 0 to 1 S at 1.44–1.52 Å, 0 to 2 V at 1.59–2.34 Å, 0 to 3 Cs at 2.98–3.99 Å